Relaxed crystal structures (calculated, ±0.03 eV per atom)

### Li5V3P8O29
Space group P1 (No. 1), 90 atoms in the conventional cell
Cell: a = 9.511 Å, b = 9.547 Å, c = 14.035 Å, α = 89.11 °, β = 89.25 °, γ = 60.24 °
Li: neighbours 3 to 5 O at 1.83–2.36 Å
V: neighbours 6 O at 1.77–2.04 Å
P: neighbours 4 O at 1.47–1.61 Å
O: neighbours 1 to 2 P at 1.47–1.61 Å, 0 to 2 Li at 1.83–2.36 Å, 0 to 1 V at 1.77–2.04 Å
Volume 553.1 Å³ per formula unit, formation energy -111.44 eV per formula unit

### Li11V8P12O48
Space group P1 (No. 1), 79 atoms in the conventional cell
Cell: a = 8.564 Å, b = 8.591 Å, c = 11.921 Å, α = 90.82 °, β = 90.14 °, γ = 90.63 °
Li: neighbours 4 to 5 O at 1.90–2.47 Å
V: neighbours 6 O at 1.80–2.11 Å
P: neighbours 4 O at 1.49–1.57 Å
O: neighbours 1 P at 1.49–1.57 Å, 1 V at 1.80–2.11 Å, 0 to 2 Li at 1.90–2.47 Å
Volume 876.9 Å³ per formula unit, formation energy -207.31 eV per formula unit

### Li3VP3O11
Space group P-1 (No. 2), 36 atoms in the conventional cell
Cell: a = 7.165 Å, b = 8.804 Å, c = 10.062 Å, α = 68.88 °, β = 73.13 °, γ = 81.33 °
Li ×2 at 0.5399 0.6262 0.6149
Li ×2 at 0.4662 0.3705 0.9206
Li ×2 at 0.1645 0.8205 0.6608
V ×2 at 0.6539 0.2549 0.6518
P ×2 at 0.9188 0.5534 0.8346
P ×2 at 0.8808 0.7286 0.3513
P ×2 at 0.4927 0.1245 0.1662
O ×2 at 0.4837 0.6053 0.2785
O ×2 at 0.8065 0.6407 0.5122
O ×2 at 0.7627 0.5029 0.0089
O ×2 at 0.6829 0.5033 0.8838
O ×2 at 0.9250 0.7357 0.7739
O ×2 at 0.9864 0.0571 0.0212
O ×2 at 0.3326 0.7338 0.5214
O ×2 at 0.4171 0.9591 0.2041
O ×2 at 0.3412 0.8963 0.7391
O ×2 at 0.4529 0.1712 0.3184
O ×2 at 0.9072 0.2253 0.6924
Volume 282.9 Å³ per formula unit, formation energy -28.16 eV per formula unit